Crystal structure (calculated, ±0.03 eV/atom)

### Li4Fe3Ti3Sn2O16
Space group Cm (No. 8), 56 atoms in the conventional cell
Cell: a = 10.258 Å, b = 5.906 Å, c = 9.644 Å, β = 90.53 °
Li ×2 at 0.3368 0.0000 0.1044; neighbours 4 O at 1.93–2.01 Å
Li ×2 at 0.0016 0.0000 0.0086; neighbours 4 O at 1.78–2.03 Å
Li ×2 at 0.4990 0.5000 0.5074; neighbours 4 O at 1.79–1.97 Å
Li ×2 at 0.1705 0.5000 0.6009; neighbours 4 O at 1.96–2.03 Å
Ti ×2 at 0.3293 0.5000 0.2816; neighbours 6 O at 1.92–2.03 Å
Ti ×4 at 0.4126 0.7537 0.7849; neighbours 6 O at 1.92–2.02 Å
Fe ×2 at 0.1710 0.0000 0.7876; neighbours 6 O at 2.05–2.09 Å
Fe ×4 at 0.0839 0.2553 0.2875; neighbours 6 O at 1.98–2.08 Å
Sn ×2 at 0.3306 0.0000 0.5066; neighbours 6 O at 2.01–2.17 Å
Sn ×2 at 0.1602 0.5000 0.0100; neighbours 6 O at 2.02–2.12 Å
O ×4 at 0.4157 0.7431 0.3994; neighbours 1 Li at 1.97 Å, 1 Ti at 2.03 Å, 1 Sn at 2.04 Å, 1 Fe at 2.04 Å
O ×2 at 0.4829 0.0000 0.6648; neighbours 2 Ti at 2.00 Å, 1 Li at 2.03 Å, 1 Sn at 2.17 Å
O ×2 at 0.3475 0.0000 0.8964; neighbours 2 Ti at 1.93 Å, 1 Li at 2.01 Å, 1 Fe at 2.08 Å
O ×2 at 0.4910 0.5000 0.6926; neighbours 1 Li at 1.79 Å, 2 Ti at 1.92 Å, 1 Fe at 2.05 Å
O ×2 at 0.4958 0.5000 0.1928; neighbours 1 Li at 1.78 Å, 1 Ti at 1.92 Å, 2 Fe at 1.98 Å
O ×4 at 0.2666 0.7717 0.6580; neighbours 1 Ti at 1.93 Å, 1 Li at 1.96 Å, 1 Fe at 2.09 Å, 1 Sn at 2.10 Å
O ×2 at 0.3333 0.5000 0.8972; neighbours 2 Ti at 2.02 Å, 1 Li at 2.03 Å, 1 Sn at 2.09 Å
O ×2 at 0.1594 0.0000 0.4032; neighbours 1 Li at 1.94 Å, 1 Sn at 2.01 Å, 2 Fe at 2.03 Å
O ×4 at 0.2451 0.2797 0.1596; neighbours 1 Ti at 1.95 Å, 1 Li at 1.98 Å, 1 Fe at 2.08 Å, 1 Sn at 2.12 Å
O ×2 at 0.1749 0.5000 0.3952; neighbours 1 Ti at 1.93 Å, 1 Li at 1.99 Å, 2 Fe at 2.01 Å
O ×4 at 0.0751 0.2459 0.9015; neighbours 1 Li at 1.94 Å, 1 Ti at 2.00 Å, 1 Sn at 2.02 Å, 1 Fe at 2.07 Å
O ×2 at 0.0180 0.5000 0.1613; neighbours 1 Li at 1.93 Å, 2 Fe at 2.00 Å, 1 Sn at 2.07 Å
Volume 292.1 Å³ per formula unit, formation energy -2.405 eV/atom